Mixtures of solids and their lowest-energy products at 0 K (calculated, machine-learned potential)

FeF2 + Sr -> Fe + SrF2   -5.37 ± 0.08 eV
EuI2 + Sr -> Eu + SrI2   -0.10 ± 0.08 eV
Rb2O + Eu2O3 -> 2 RbEuO2   -1.13 ± 0.13 eV
NdI3 + Pd: no products of lower energy found